## Relaxed crystal structures (calculated, from a machine-learned potential, ±0.03 eV/atom)

Na6La4Al4Si3S9O48
Space group P1 (No. 1), 222 atoms in the conventional cell
Cell: a = 8.714 Å, b = 14.757 Å, c = 22.618 Å, α = 88.46 °, β = 89.49 °, γ = 89.62 °
Na: neighbours 5 to 8 O at 2.19–3.03 Å
La: neighbours 7 to 9 O at 2.14–3.37 Å
Al: neighbours 4 to 6 O at 1.68–2.14 Å
Si: neighbours 4 O at 1.59–1.66 Å
S: neighbours 4 O at 1.44–1.52 Å
O: neighbours 0 to 1 Si at 1.59–1.66 Å, 0 to 1 Al at 1.68–2.14 Å, 0 to 3 Na at 2.19–3.03 Å, 0 to 2 La at 2.14–3.37 Å, 0 to 1 S at 1.44–1.52 Å
Volume 969.1 Å³ per formula unit, formation energy -2.472 eV/atom

Na2La4Al4SiS11O48
Space group P1 (No. 1), 210 atoms in the conventional cell
Cell: a = 8.368 Å, b = 14.188 Å, c = 22.984 Å, α = 91.14 °, β = 90.48 °, γ = 90.18 °
Na: neighbours 5 to 7 O at 2.12–3.03 Å
La: neighbours 7 to 9 O at 2.18–3.17 Å, 0 to 1 Si at 2.94–3.02 Å
Al: neighbours 6 O at 1.72–1.98 Å
Si: neighbours 4 O at 1.59–1.67 Å, 0 to 2 La at 2.94–3.02 Å
S: neighbours 4 O at 1.43–1.51 Å
O: neighbours 0 to 1 S at 1.43–1.51 Å, 0 to 1 Al at 1.72–1.98 Å, 0 to 3 La at 2.18–3.17 Å, 0 to 1 Na at 2.12–3.03 Å, 0 to 1 Si at 1.59–1.67 Å
Volume 909.4 Å³ per formula unit, formation energy -2.332 eV/atom